Solid-state reactions, energies at 0 K (calculated)

BeS + MgO -> BeO + MgS   -21 ± 2 kcal/mol
Li2Te + CaF2 -> 2 LiF + CaTe   -6 ± 4 kcal/mol
2 ScF3 + Lu2S3 -> Sc2S3 + 2 LuF3   0 ± 7 kcal/mol


3 MgTe + Gd2S3 → 3 MgS + Gd2Te3   -6 ± 8 kcal/mol
NaBr + CsCl → NaCl + CsBr   -3 ± 0.7 kcal/mol
2 AlCl3 + Y2O3 → Al2O3 + 2 YCl3   -90 ± 5 kcal/mol


4 GdN + 3 ZrSe2 = 2 Gd2Se3 + Zr3N4
Formation energies (eV): GdN -3.496; ZrSe2 -4.563; Gd2Se3 -10.823; Zr3N4 -11.784.
ΔE = 2×(-10.823) + 1×(-11.784) − 4×(-3.496) − 3×(-4.563) ≈ -5.76 ± 0.6 eV

3 LiCl + NdF3 = 3 LiF + NdCl3
Formation energies (eV): LiCl -4.250; NdF3 -17.610; LiF -6.424; NdCl3 -10.754.
ΔE = 3×(-6.424) + 1×(-10.754) − 3×(-4.250) − 1×(-17.610) ≈ 0.33 ± 0.07 eV


CaBr2 + BaCl2 ⟶ CaCl2 + BaBr2
Formation energies (eV): CaBr2 -6.96; BaCl2 -8.97; CaCl2 -8.30; BaBr2 -7.75.
ΔE = 1×(-8.30) + 1×(-7.75) − 1×(-6.96) − 1×(-8.97) = -0.12 ± 0.04 eV

Al2Se3 + 2 GdBr3 ⟶ 2 AlBr3 + Gd2Se3
Formation energies (eV): Al2Se3 -5.270; GdBr3 -8.402; AlBr3 -5.154; Gd2Se3 -10.823.
ΔE = 2×(-5.154) + 1×(-10.823) − 1×(-5.270) − 2×(-8.402) ≈ 0.94 ± 0.4 eV

2 AgF + SrSe ⟶ Ag2Se + SrF2
Formation energies (eV): AgF -2.12; SrSe -4.76; Ag2Se -0.43; SrF2 -12.77.
ΔE = 1×(-0.43) + 1×(-12.77) − 2×(-2.12) − 1×(-4.76) = -4.20 ± 0.18 eV

3 CaSe + Y2Te3 ⟶ 3 CaTe + Y2Se3
Formation energies (eV): CaSe -4.63; Y2Te3 -8.41; CaTe -3.79; Y2Se3 -10.98.
ΔE = 3×(-3.79) + 1×(-10.98) − 3×(-4.63) − 1×(-8.41) = -0.05 ± 0.3 eV

BeSe + ZnF2 ⟶ BeF2 + ZnSe
Formation energies (eV): BeSe -2.11; ZnF2 -8.01; BeF2 -10.73; ZnSe -1.85.
ΔE = 1×(-10.73) + 1×(-1.85) − 1×(-2.11) − 1×(-8.01) = -2.46 ± 0.15 eV

2 Sc2Te3 + 3 ZrI4 ⟶ 4 ScI3 + 3 ZrTe2
Formation energies (eV): Sc2Te3 -7.156; ZrI4 -5.165; ScI3 -5.196; ZrTe2 -3.079.
ΔE = 4×(-5.196) + 3×(-3.079) − 2×(-7.156) − 3×(-5.165) ≈ -0.21 ± 0.8 eV

3 BaSe + 2 ScI3 ⟶ 3 BaI2 + Sc2Se3
Formation energies (eV): BaSe -4.7889; ScI3 -5.1956; BaI2 -6.3245; Sc2Se3 -9.8493.
ΔE = 3×(-6.3245) + 1×(-9.8493) − 3×(-4.7889) − 2×(-5.1956) ≈ -4.06 ± 0.4 eV

3 Ag2O + Nd2Te3 ⟶ 3 Ag2Te + Nd2O3
Formation energies (eV): Ag2O -0.361; Nd2Te3 -8.615; Ag2Te -0.341; Nd2O3 -18.724.
ΔE = 3×(-0.341) + 1×(-18.724) − 3×(-0.361) − 1×(-8.615) ≈ -10.05 ± 0.4 eV